## Crystal structures of Ba2Y5Cl19 (computed, machine-learned potential, ±4 kcal/mol)

A) P2_1, 817.7 Å³ per formula unit, energy above the lowest 4.3 kcal/mol; a = 8.327 Å, b = 7.220 Å, c = 27.333 Å, β = 95.6 °
   Ba: 6 Cl at 2.98–3.26 Å
   Y: 6 Cl at 2.55–2.71 Å
   Cl: 1 to 2 Y at 2.55–2.71 Å, 0 to 2 Ba at 2.98–3.26 Å

B) P2_1/c, 872.9 Å³ per formula unit, energy above the lowest 0.0 kcal/mol; a = 7.200 Å, b = 9.008 Å, c = 26.925 Å, β = 91.6 °
   Ba: 8 Cl at 3.01–3.33 Å
   Y: 6 Cl at 2.54–2.71 Å
   Cl: 1 to 2 Y at 2.54–2.71 Å, 0 to 2 Ba at 3.01–3.33 Å

* * *

## Crystal structures of Ba2YBr7 (±1.5 kcal/mol)

a) C2/c, 334.0 Å³ per formula unit, energy above the lowest 9.7 kcal/mol
   Ba: 8 Br at 3.20–3.73 Å
   Y: 6 Br at 2.73–2.83 Å
   Br: 0 to 1 Y at 2.73–2.83 Å, 2 to 4 Ba at 3.20–3.73 Å
b) P-1, 343.7 Å³ per formula unit, energy above the lowest 10.2 kcal/mol
   Ba: 8 to 9 Br at 3.16–4.14 Å
   Y: 6 Br at 2.70–2.87 Å
   Br: 1 to 4 Ba at 3.16–4.14 Å, 0 to 1 Y at 2.70–2.87 Å
c) P2_1/c, 318.4 Å³ per formula unit, energy above the lowest 0.0 kcal/mol
   Ba: 10 Br at 3.21–4.23 Å
   Y: 7 Br at 2.81–2.94 Å
   Br: 1 Y at 2.81–2.94 Å, 2 to 3 Ba at 3.21–4.23 Å

* * *

## Crystal structures of Ba2YF7 (±6 kJ/mol)

A) Pnma, 195.8 Å³ per formula unit, energy above the lowest 92.8 kJ/mol; a = 8.830 Å, b = 7.956 Å, c = 11.150 Å
   Ba: 7 to 8 F at 2.55–3.52 Å
   Y: 6 F at 2.13–2.18 Å
   F: 0 to 1 Y at 2.13–2.18 Å, 2 to 3 Ba at 2.55–3.52 Å

B) C2/c, 148.6 Å³ per formula unit, energy above the lowest 20.6 kJ/mol; a = 13.538 Å, b = 6.681 Å, c = 8.052 Å, β = 125.3 °
   Ba: 10 F at 2.57–3.45 Å
   Y: 9 F at 2.25–2.46 Å
   F: 1 to 2 Y at 2.25–2.46 Å, 2 to 4 Ba at 2.57–3.45 Å

C) P2_1/c, 163.0 Å³ per formula unit, energy above the lowest 0.0 kJ/mol; a = 5.753 Å, b = 12.967 Å, c = 8.738 Å, β = 90.6 °
   Ba: 10 F at 2.62–3.38 Å
   Y: 7 F at 2.19–2.26 Å
   F: 1 Y at 2.19–2.26 Å, 2 to 3 Ba at 2.62–3.38 Å